## Crystal structures (computed, ±3 kJ/mol per atom)

Hf2Sb3Te
Space group Cm (No. 8), 12 atoms in the conventional cell
Cell: a = 10.506 Å, b = 3.666 Å, c = 8.606 Å, β = 119.04 °
Hf ×2 at 0.1555 0.0000 0.1903
Hf ×2 at 0.8447 0.0000 0.8109
Sb ×2 at 0.3550 0.5000 0.4725
Sb ×2 at 0.6446 0.5000 0.5298
Sb ×2 at 0.5920 0.0000 0.8846
Te ×2 at 0.4081 0.0000 0.1119
Volume 144.9 Å³ per formula unit, formation energy -391 kJ/mol

CuMn2InSe4
Space group I-42m (No. 121), 16 atoms in the conventional cell
Cell: a = 5.824 Å, c = 11.689 Å
Mn ×4 at 0.5000 0.0000 0.2500
In ×2 at 0.0000 0.0000 0.5000
Cu ×2 at 0.5000 0.5000 0.5000
Se ×8 at 0.2397 0.7603 0.1227
Volume 198.2 Å³ per formula unit, formation energy -591 kJ/mol

SrTe
Space group Fm-3m (No. 225), 8 atoms in the conventional cell
Cell: a = 6.627 Å
Sr ×4 at 0.0000 0.5000 0.5000
Te ×4 at 0.5000 0.0000 0.0000
Volume 72.8 Å³ per formula unit, formation energy -390 kJ/mol

SnSe
Space group Cmcm (No. 63), 8 atoms in the conventional cell
Cell: a = 4.217 Å, b = 11.543 Å, c = 4.214 Å
Sn ×4 at 0.0000 0.3762 0.2500
Se ×4 at 0.0000 0.1426 0.2500
Volume 51.3 Å³ per formula unit, formation energy -92 kJ/mol

LiCoPO4
Space group P6_222 (No. 180), 21 atoms in the conventional cell
Cell: a = 5.194 Å, c = 12.634 Å
Li ×3 at 0.0000 0.0000 0.1667
Co ×3 at 0.0000 0.5000 0.6667
P ×3 at 0.0000 0.5000 0.1667
O ×12 at 0.2210 0.8177 0.5672
Volume 98.4 Å³ per formula unit, formation energy -1499 kJ/mol

Tm3TaO7
Space group Pnma (No. 62), 44 atoms in the conventional cell
Cell: a = 7.316 Å, b = 10.399 Å, c = 7.394 Å
Tm ×4 at 0.5143 0.7500 0.7931
Tm ×8 at 0.7506 0.4787 0.9651
Ta ×4 at 0.4981 0.2500 0.7489
O ×8 at 0.5384 0.8759 0.0448
O ×8 at 0.5419 0.3903 0.5867
O ×4 at 0.7489 0.7500 0.3420
O ×8 at 0.7580 0.8834 0.7310
Volume 140.6 Å³ per formula unit, formation energy -3957 kJ/mol